## Crystal structures (computed, ±0.05 eV per atom)

### K6Na15Tl18H
Space group Pm-3 (No. 200), 40 atoms in the conventional cell
Cell: a = 10.493 Å
K ×6 at 0.0000 0.1853 0.5000; neighbours 6 Tl at 3.63–3.68 Å, 8 Na at 3.78–3.93 Å, 1 K at 3.89 Å
Na ×1 at 0.0000 0.0000 0.0000; neighbours 12 Tl at 3.12 Å
Na ×8 at 0.7199 0.2801 0.2801; neighbours 6 Tl at 3.23–3.26 Å, 3 Na at 3.77 Å, 3 K at 3.87 Å
Na ×6 at 0.5000 0.3251 0.0000; neighbours 4 Tl at 3.14–3.40 Å, 5 Na at 3.67–3.77 Å, 4 K at 3.78–3.93 Å
Tl ×6 at 0.5000 0.2733 0.5000; neighbours 1 H at 2.38 Å, 6 Na at 3.26–3.40 Å, 4 Tl at 3.36 Å
Tl ×12 at 0.8441 0.0000 0.2529; neighbours 4 Na at 3.12–3.23 Å, 5 Tl at 3.27 Å, 3 K at 3.63–3.68 Å
H ×1 at 0.5000 0.5000 0.5000; neighbours 6 Tl at 2.38 Å
Volume 1155.5 Å³ per formula unit, formation energy -5.97 eV per formula unit

### K2NiH8P4O16
Space group P-1 (No. 2), 31 atoms in the conventional cell
Cell: a = 6.802 Å, b = 7.283 Å, c = 7.488 Å, α = 80.64 °, β = 72.06 °, γ = 82.78 °
K ×2 at 0.1090 0.7365 0.3011; neighbours 10 O at 2.74–3.39 Å
Ni ×1 at 0.5000 0.5000 0.5000; neighbours 6 O at 2.05 Å
P ×2 at 0.3232 0.2794 0.2437; neighbours 4 O at 1.49–1.60 Å
P ×2 at 0.2481 0.8130 0.7615; neighbours 4 O at 1.50–1.60 Å
H ×2 at 0.0511 0.2766 0.0686; neighbours 1 O at 1.01 Å
H ×2 at 0.2480 0.0472 0.4616; neighbours 1 O at 1.01 Å
H ×2 at 0.3873 0.1889 0.7133; neighbours 1 O at 0.98 Å
H ×2 at 0.3750 0.3301 0.8537; neighbours 1 O at 0.98 Å
O ×2 at 0.2366 0.3645 0.0860; neighbours 1 P at 1.49 Å, 1 K at 3.26 Å
O ×2 at 0.2317 0.0862 0.3309; neighbours 1 H at 1.01 Å, 1 P at 1.57 Å, 2 K at 2.84–3.33 Å
O ×2 at 0.0625 0.7911 0.9453; neighbours 1 H at 1.01 Å, 1 P at 1.56 Å, 1 K at 2.74 Å
O ×2 at 0.2557 0.0126 0.6698; neighbours 1 P at 1.50 Å, 1 K at 2.86 Å
O ×2 at 0.2948 0.3943 0.3999; neighbours 1 P at 1.50 Å, 1 Ni at 2.05 Å, 2 K at 2.75–3.10 Å
O ×2 at 0.2558 0.6726 0.6339; neighbours 1 P at 1.50 Å, 1 Ni at 2.05 Å, 1 K at 2.91 Å
O ×2 at 0.5649 0.2334 0.1456; neighbours 2 P at 1.60 Å, 1 K at 3.39 Å
O ×2 at 0.5458 0.7063 0.2702; neighbours 2 H at 0.98 Å, 1 Ni at 2.06 Å, 1 K at 2.89 Å
Volume 347.1 Å³ per formula unit, formation energy -60.40 eV per formula unit

### K2NiH12S2O14
Space group P2_1/c (No. 14), 62 atoms in the conventional cell
Cell: a = 6.083 Å, b = 12.038 Å, c = 8.896 Å, β = 104.58 °
K ×4 at 0.6564 0.3419 0.3650; neighbours 8 O at 2.69–3.25 Å
Ni ×2 at 0.0000 0.0000 0.5000; neighbours 6 O at 2.01–2.08 Å
H ×4 at 0.9283 0.5996 0.7322; neighbours 1 O at 0.98 Å
H ×4 at 0.9993 0.3102 0.1389; neighbours 1 O at 0.98 Å
H ×4 at 0.6811 0.0858 0.2823; neighbours 1 O at 0.98 Å
H ×4 at 0.3426 0.4432 0.9013; neighbours 1 O at 0.98 Å
H ×4 at 0.9112 0.3769 0.7481; neighbours 1 O at 0.98 Å
H ×4 at 0.3320 0.3555 0.0284; neighbours 1 O at 0.98 Å
S ×4 at 0.2771 0.3674 0.5872; neighbours 4 O at 1.47 Å
O ×4 at 0.3027 0.4338 0.0003; neighbours 2 H at 0.98 Å, 1 Ni at 2.01 Å
O ×4 at 0.4285 0.2294 0.0920; neighbours 1 S at 1.48 Å, 2 K at 2.82–2.85 Å
O ×4 at 0.1647 0.8887 0.6687; neighbours 2 H at 0.98 Å, 1 Ni at 2.07 Å, 1 K at 3.02 Å
O ×4 at 0.9636 0.1146 0.6673; neighbours 2 H at 0.98 Å, 1 Ni at 2.08 Å, 1 K at 2.92 Å
O ×4 at 0.0527 0.3293 0.6035; neighbours 1 S at 1.48 Å, 1 K at 2.79 Å
O ×4 at 0.3825 0.0578 0.2169; neighbours 1 S at 1.48 Å, 1 K at 2.69 Å
O ×4 at 0.2518 0.4274 0.4401; neighbours 1 S at 1.47 Å, 2 K at 2.90–3.25 Å
Volume 315.2 Å³ per formula unit, formation energy -45.12 eV per formula unit

### K2NiH12Se2O14
Space group P2_1/c (No. 14), 62 atoms in the conventional cell
Cell: a = 6.207 Å, b = 12.230 Å, c = 9.079 Å, β = 104.01 °
K ×4 at 0.6608 0.1635 0.8605; neighbours 8 O at 2.72–3.40 Å
Ni ×2 at 0.0000 0.5000 0.0000; neighbours 6 O at 2.00–2.08 Å
H ×4 at 0.6848 0.4190 0.7891; neighbours 1 O at 0.98 Å
H ×4 at 0.9047 0.3787 0.7505; neighbours 1 O at 0.98 Å
H ×4 at 0.0705 0.4022 0.2606; neighbours 1 O at 0.98 Å
H ×4 at 0.9924 0.3129 0.1359; neighbours 1 O at 0.98 Å
H ×4 at 0.6619 0.5537 0.0989; neighbours 1 O at 0.98 Å
H ×4 at 0.6648 0.6391 0.9713; neighbours 1 O at 0.98 Å
Se ×4 at 0.2767 0.3677 0.5852; neighbours 4 O at 1.63 Å
O ×4 at 0.4427 0.2625 0.5909; neighbours 1 Se at 1.64 Å, 2 K at 2.77–2.90 Å
O ×4 at 0.2520 0.4321 0.4247; neighbours 1 Se at 1.63 Å, 2 K at 2.98–3.40 Å
O ×4 at 0.3904 0.4502 0.7245; neighbours 1 Se at 1.64 Å, 1 K at 2.72 Å
O ×4 at 0.0329 0.3259 0.6038; neighbours 1 Se at 1.64 Å, 1 K at 2.79 Å
O ×4 at 0.8343 0.3915 0.8343; neighbours 2 H at 0.98 Å, 1 Ni at 2.08 Å, 1 K at 3.02 Å
O ×4 at 0.9621 0.3877 0.1638; neighbours 2 H at 0.98 Å, 1 Ni at 2.08 Å, 1 K at 2.95 Å
O ×4 at 0.7032 0.5635 0.0024; neighbours 2 H at 0.98 Å, 1 Ni at 2.00 Å
Volume 334.4 Å³ per formula unit, formation energy -38.53 eV per formula unit